Relaxed crystal structures (calculated, ±0.05 eV per atom)

### RbMg14Zr
Space group Amm2 (No. 38), 32 atoms in the conventional cell
Cell: a = 10.460 Å, b = 6.703 Å, c = 11.192 Å
Rb ×2; neighbours 10 Mg at 3.22–3.38 Å, 2 Zr at 3.36 Å
Mg ×2; neighbours 12 Mg at 3.12–3.35 Å
Mg ×2; neighbours 12 Mg at 3.17–3.35 Å
Mg ×4; neighbours 2 Zr at 3.13–3.40 Å, 8 Mg at 3.16–3.49 Å, 2 Rb at 3.22–3.31 Å
Mg ×4; neighbours 12 Mg at 3.09–3.49 Å
Mg ×8; neighbours 10 Mg at 3.11–3.48 Å, 1 Zr at 3.24 Å, 1 Rb at 3.38 Å
Mg ×4; neighbours 11 Mg at 3.16–3.37 Å, 1 Zr at 3.21 Å
Mg ×4; neighbours 11 Mg at 3.09–3.41 Å, 1 Rb at 3.37 Å
Zr ×2; neighbours 10 Mg at 3.13–3.40 Å, 2 Rb at 3.36 Å
Volume 392.3 Å³ per formula unit, formation energy 3.05 eV per formula unit

### RbMg6Zr
Space group P4/mmm (No. 123), 8 atoms in the conventional cell
Cell: a = 6.841 Å, c = 4.598 Å
Rb ×1; neighbours 12 Mg at 3.42–3.56 Å, 2 Rb at 4.60 Å, 4 Zr at 4.84 Å
Mg ×2; neighbours 8 Mg at 3.35 Å, 2 Zr at 3.42 Å, 2 Rb at 3.42 Å
Mg ×4; neighbours 6 Mg at 2.99–3.35 Å, 2 Zr at 3.12 Å, 2 Rb at 3.56 Å
Zr ×1; neighbours 12 Mg at 3.12–3.42 Å, 4 Rb at 4.84 Å
Volume 215.2 Å³ per formula unit, formation energy 2.02 eV per formula unit
Same arrangement of atoms: BaMg6Hf

### Mg3Re
Space group P6_3/mmc (No. 194), 8 atoms in the conventional cell
Cell: a = 5.864 Å, c = 4.786 Å
Mg ×6; neighbours 8 Mg at 2.80–3.06 Å, 4 Re at 2.89–2.93 Å
Re ×2; neighbours 12 Mg at 2.89–2.93 Å
Volume 71.3 Å³ per formula unit, formation energy 1.88 eV per formula unit
Same arrangement of atoms: BaCa3, SrAc3, Nd3Ho, Ca3Tl

### Mg3Re
Space group Pm-3m (No. 221), 4 atoms in the conventional cell
Cell: a = 4.130 Å
Mg ×3; neighbours 8 Mg at 2.92 Å, 4 Re at 2.92 Å
Re ×1; neighbours 12 Mg at 2.92 Å
Volume 70.4 Å³ per formula unit, formation energy 1.88 eV per formula unit
Same arrangement of atoms: NaPm3, LiGa3, Cd3In, Ag3Au